## Relaxed crystal structures (calculated, ±0.03 eV/atom)

Li5VP2O8F2
Space group P2_1/c (No. 14), 72 atoms in the conventional cell
Cell: a = 6.334 Å, b = 10.709 Å, c = 10.307 Å, β = 90.09 °
Li ×4 at 0.5363 0.6633 0.2550; neighbours 4 O at 1.96–2.34 Å, 2 F at 2.24–2.26 Å
Li ×4 at 0.9893 0.3338 0.7691; neighbours 4 O at 2.00–2.09 Å
Li ×4 at 0.2406 0.9170 0.2280; neighbours 1 F at 1.87 Å, 4 O at 1.99–2.19 Å
Li ×4 at 0.2444 0.2758 0.9748; neighbours 1 F at 1.86 Å, 4 O at 1.93–2.26 Å
Li ×2 at 0.0000 0.5000 0.0000; neighbours 4 O at 2.02–2.09 Å, 2 F at 2.24 Å
Li ×2 at 0.0000 0.5000 0.5000; neighbours 4 O at 2.04–2.10 Å, 2 F at 2.36 Å
V ×2 at 0.5000 0.5000 0.0000; neighbours 4 O at 1.96 Å, 2 F at 1.99 Å
V ×2 at 0.5000 0.5000 0.5000; neighbours 4 O at 1.94–1.99 Å, 2 F at 1.98 Å
P ×4 at 0.2480 0.7449 0.9768; neighbours 4 O at 1.51–1.56 Å
P ×4 at 0.7598 0.9206 0.2445; neighbours 4 O at 1.52–1.56 Å
O ×4 at 0.4403 0.4820 0.3160; neighbours 1 P at 1.56 Å, 1 V at 1.94 Å, 2 Li at 2.13–2.19 Å
O ×4 at 0.4425 0.6764 0.0355; neighbours 1 P at 1.56 Å, 1 V at 1.96 Å, 2 Li at 2.05–2.34 Å
O ×4 at 0.0450 0.4879 0.3046; neighbours 1 P at 1.52 Å, 3 Li at 1.99–2.07 Å
O ×4 at 0.7390 0.3816 0.4740; neighbours 1 P at 1.55 Å, 1 V at 1.99 Å, 2 Li at 2.10–2.12 Å
O ×4 at 0.2577 0.7444 0.8283; neighbours 1 P at 1.53 Å, 3 Li at 2.02–2.16 Å
O ×4 at 0.9474 0.3165 0.9678; neighbours 1 P at 1.51 Å, 3 Li at 1.93–2.07 Å
O ×4 at 0.7380 0.5568 0.8919; neighbours 1 P at 1.54 Å, 1 V at 1.97 Å, 2 Li at 2.09–2.26 Å
O ×4 at 0.7628 0.7184 0.7159; neighbours 1 P at 1.52 Å, 3 Li at 1.96–2.06 Å
F ×4 at 0.7241 0.9722 0.6328; neighbours 3 Li at 1.87–2.26 Å, 1 V at 1.99 Å
F ×4 at 0.2910 0.3749 0.5591; neighbours 3 Li at 1.86–2.36 Å, 1 V at 1.98 Å
Volume 174.8 Å³ per formula unit, formation energy -2.783 eV/atom

---

MgMn3TeO8
Space group P-1 (No. 2), 13 atoms in the conventional cell
Cell: a = 5.949 Å, b = 5.953 Å, c = 6.075 Å, α = 60.86 °, β = 61.61 °, γ = 62.23 °
Mg ×1 at 0.0000 0.0000 0.5000; neighbours 6 O at 2.10–2.14 Å
Mn ×1 at 0.0000 0.5000 0.5000; neighbours 6 O at 1.91–2.22 Å
Mn ×1 at 0.5000 0.5000 0.0000; neighbours 6 O at 2.19–2.24 Å
Mn ×1 at 0.5000 0.0000 0.5000; neighbours 6 O at 1.91–2.30 Å
Te ×1 at 0.0000 0.0000 0.0000; neighbours 6 O at 1.91–1.96 Å
O ×2 at 0.2455 0.2481 0.3163; neighbours 3 Mn at 1.91–2.19 Å, 1 Mg at 2.10 Å
O ×2 at 0.2401 0.7974 0.7547; neighbours 1 Te at 1.96 Å, 2 Mn at 1.97–2.19 Å, 1 Mg at 2.14 Å
O ×2 at 0.8075 0.7419 0.2354; neighbours 1 Te at 1.91 Å, 2 Mn at 1.98–2.30 Å
O ×2 at 0.7729 0.2056 0.7823; neighbours 1 Te at 1.91 Å, 1 Mg at 2.14 Å, 2 Mn at 2.22–2.24 Å
Volume 157.4 Å³ per formula unit, formation energy -1.895 eV/atom

---

Na2Mo2O7
Space group Cmce (No. 64), 88 atoms in the conventional cell
Cell: a = 7.163 Å, b = 11.794 Å, c = 14.677 Å
Na ×8 at 0.5000 0.1808 0.8441; neighbours 6 O at 2.36–2.49 Å
Na ×8 at 0.2470 0.0000 0.5000; neighbours 6 O at 2.36–2.41 Å
Mo ×8 at 0.5000 0.2530 0.5844; neighbours 4 O at 1.74–1.79 Å
Mo ×8 at 0.2500 0.9168 0.7500; neighbours 6 O at 1.72–2.27 Å
O ×8 at 0.5000 0.1392 0.0015; neighbours 1 Mo at 1.76 Å, 3 Na at 2.36–2.41 Å
O ×8 at 0.5000 0.1226 0.5295; neighbours 1 Mo at 1.74 Å, 2 Na at 2.36 Å
O ×8 at 0.5000 0.3764 0.7829; neighbours 2 Mo at 1.92 Å, 1 Na at 2.48 Å
O ×16 at 0.6980 0.9923 0.1620; neighbours 1 Mo at 1.72 Å, 2 Na at 2.41–2.49 Å
O ×16 at 0.7014 0.7674 0.8448; neighbours 2 Mo at 1.79–2.27 Å, 1 Na at 2.37 Å
Volume 155.0 Å³ per formula unit, formation energy -2.131 eV/atom

---

Cd4GeS6
Space group Cc (No. 9), 44 atoms in the conventional cell
Cell: a = 12.320 Å, b = 7.079 Å, c = 12.333 Å, β = 110.06 °
Cd ×4 at 0.0302 0.3016 0.3007; neighbours 4 S at 2.53–2.67 Å
Cd ×4 at 0.6627 0.4189 0.1442; neighbours 4 S at 2.54–2.57 Å
Cd ×4 at 0.3475 0.8867 0.9531; neighbours 4 S at 2.52–2.60 Å
Cd ×4 at 0.8197 0.8929 0.1406; neighbours 4 S at 2.51–2.62 Å
Ge ×4 at 0.0963 0.2304 0.8902; neighbours 4 S at 2.18–2.21 Å
S ×4 at 0.0197 0.7208 0.2033; neighbours 1 Ge at 2.20 Å, 2 Cd at 2.55–2.62 Å
S ×4 at 0.2142 0.7751 0.7585; neighbours 4 Cd at 2.53–2.55 Å
S ×4 at 0.0200 0.0188 0.4400; neighbours 1 Ge at 2.18 Å, 2 Cd at 2.57–2.67 Å
S ×4 at 0.2846 0.2381 0.9424; neighbours 1 Ge at 2.19 Å, 2 Cd at 2.58–2.60 Å
S ×4 at 0.0527 0.4819 0.9730; neighbours 1 Ge at 2.21 Å, 2 Cd at 2.54 Å
S ×4 at 0.8410 0.2456 0.1384; neighbours 4 Cd at 2.51–2.54 Å
Volume 252.6 Å³ per formula unit, formation energy -0.711 eV/atom

## Relaxed crystal structures (±4 kJ/mol per atom)

### Th3Se3O16
Space group I-4 (No. 82), 88 atoms in the conventional cell
Cell: a = 11.159 Å, c = 10.805 Å
Th ×8 at 0.5355 0.7532 0.5003; neighbours 8 O at 2.31–2.52 Å
Th ×4 at 0.5000 0.5000 0.7584; neighbours 8 O at 2.32–2.47 Å
Se ×8 at 0.7185 0.3751 0.0112; neighbours 4 O at 1.62 Å
Se ×2 at 0.0000 0.5000 0.2500; neighbours 4 O at 1.63 Å
Se ×2 at 0.5000 0.0000 0.2500; neighbours 4 O at 1.63 Å
O ×8 at 0.6762 0.2364 0.9968; neighbours 1 Se at 1.63 Å, 1 Th at 2.38 Å
O ×8 at 0.9477 0.6090 0.1658; neighbours 1 Se at 1.63 Å, 1 Th at 2.37 Å
O ×8 at 0.3905 0.9446 0.1680; neighbours 1 Se at 1.63 Å, 1 Th at 2.39 Å
O ×8 at 0.8623 0.3832 0.9897; neighbours 1 Se at 1.62 Å, 1 Th at 2.42 Å
O ×8 at 0.1138 0.0831 0.1001; neighbours 3 Th at 2.31–2.35 Å
O ×8 at 0.8870 0.1505 0.1384; neighbours 3 Th at 2.47–2.52 Å
O ×8 at 0.6859 0.4280 0.1474; neighbours 1 Se at 1.63 Å, 1 Th at 2.45 Å
O ×8 at 0.0468 0.1513 0.5959; neighbours 1 Se at 1.63 Å, 1 Th at 2.37 Å
Volume 336.4 Å³ per formula unit, formation energy −4351 kJ/mol
Same arrangement of atoms: Ce3S3O16

---

### Nb3Se10Br3
Space group P2_1/c (No. 14), 128 atoms in the conventional cell
Cell: a = 19.280 Å, b = 13.055 Å, c = 13.426 Å, β = 90.13 °
Nb ×4 at 0.6050 0.7523 0.6341; neighbours 8 Se at 2.63–2.69 Å
Nb ×4 at 0.7529 0.7632 0.7152; neighbours 6 Se at 2.55–2.70 Å, 2 Br at 2.68–2.72 Å
Nb ×4 at 0.7470 0.2382 0.4585; neighbours 6 Se at 2.56–2.71 Å, 2 Br at 2.67–2.71 Å
Nb ×4 at 0.5426 0.2562 0.9511; neighbours 6 Se at 2.54–2.71 Å, 2 Br at 2.68–2.72 Å
Nb ×4 at 0.1043 0.7636 0.6203; neighbours 8 Se at 2.63–2.68 Å
Nb ×4 at 0.0434 0.2307 0.2931; neighbours 6 Se at 2.56–2.70 Å, 2 Br at 2.69 Å
Se ×4 at 0.5617 0.6520 0.4735; neighbours 1 Se at 2.32 Å, 2 Nb at 2.63–2.65 Å
Se ×4 at 0.5343 0.5869 0.0683; neighbours 1 Se at 2.35 Å, 2 Nb at 2.54–2.65 Å
Se ×4 at 0.8579 0.6456 0.7836; neighbours 1 Se at 2.32 Å, 2 Nb at 2.70 Å
Se ×4 at 0.3550 0.8654 0.9775; neighbours 1 Se at 2.32 Å, 2 Nb at 2.71 Å
Se ×4 at 0.3530 0.8353 0.1476; neighbours 1 Se at 2.32 Å, 2 Nb at 2.69–2.71 Å
Se ×4 at 0.9683 0.4282 0.8220; neighbours 1 Se at 2.35 Å, 2 Nb at 2.56–2.68 Å
Se ×4 at 0.4825 0.4057 0.3764; neighbours 1 Se at 2.32 Å, 2 Nb at 2.61–2.67 Å
Se ×4 at 0.9829 0.1069 0.8621; neighbours 1 Se at 2.31 Å, 2 Nb at 2.59–2.66 Å
Se ×4 at 0.1779 0.9233 0.5528; neighbours 1 Se at 2.35 Å, 2 Nb at 2.56–2.68 Å
Se ×4 at 0.2889 0.1595 0.4543; neighbours 1 Se at 2.34 Å, 2 Nb at 2.62 Å
Se ×4 at 0.3497 0.3395 0.2023; neighbours 1 Se at 2.31 Å, 2 Nb at 2.64 Å
Se ×4 at 0.1488 0.8409 0.9630; neighbours 1 Se at 2.31 Å, 2 Nb at 2.63–2.66 Å
Se ×4 at 0.3059 0.4033 0.3500; neighbours 1 Se at 2.31 Å, 2 Nb at 2.60–2.67 Å
Se ×4 at 0.4966 0.8392 0.7182; neighbours 1 Se at 2.35 Å, 2 Nb at 2.63 Å
Se ×4 at 0.6751 0.9195 0.6934; neighbours 1 Se at 2.34 Å, 2 Nb at 2.55–2.69 Å
Se ×4 at 0.0057 0.3443 0.9671; neighbours 1 Se at 2.35 Å, 2 Nb at 2.64 Å
Se ×4 at 0.8098 0.3964 0.3846; neighbours 1 Se at 2.31 Å, 2 Nb at 2.59–2.67 Å
Se ×4 at 0.7884 0.3518 0.7940; neighbours 1 Se at 2.35 Å, 2 Nb at 2.63 Å
Se ×4 at 0.8540 0.8323 0.1123; neighbours 1 Se at 2.32 Å, 2 Nb at 2.70 Å
Se ×4 at 0.0619 0.6711 0.7850; neighbours 1 Se at 2.31 Å, 2 Nb at 2.62–2.65 Å
Br ×4 at 0.7447 0.1748 0.6477; neighbours 1 Nb at 2.67 Å
Br ×4 at 0.8533 0.5913 0.1955; neighbours 2 Nb at 2.70–2.72 Å
Br ×4 at 0.4574 0.6741 0.8609; neighbours 1 Nb at 2.68 Å
Br ×4 at 0.0427 0.1597 0.1049; neighbours 1 Nb at 2.69 Å
Br ×4 at 0.3566 0.5988 0.0554; neighbours 2 Nb at 2.71 Å
Br ×4 at 0.2459 0.1627 0.0984; neighbours 1 Nb at 2.68 Å
Volume 422.4 Å³ per formula unit, formation energy −1122 kJ/mol

---

### Sr3ZnNb2O9
Space group P-3m1 (No. 164), 15 atoms in the conventional cell
Cell: a = 5.647 Å, c = 6.939 Å
Sr ×1 at 0.0000 0.0000 0.0000; neighbours 12 O at 2.81–2.82 Å
Sr ×2 at 0.6667 0.3333 0.3331; neighbours 12 O at 2.82–2.85 Å
Nb ×2 at 0.6667 0.3333 0.8205; neighbours 6 O at 1.90–2.05 Å
Zn ×1 at 0.0000 0.0000 0.5000; neighbours 6 O at 2.05 Å
O ×6 at 0.6605 0.8303 0.3262; neighbours 1 Nb at 1.90 Å, 1 Zn at 2.05 Å, 4 Sr at 2.81–2.85 Å
O ×3 at 0.0000 0.5000 0.0000; neighbours 2 Nb at 2.05 Å, 4 Sr at 2.82 Å
Volume 191.6 Å³ per formula unit, formation energy −4415 kJ/mol
Same arrangement of atoms: Ba3CdNb2O9, Ba3MgNb2O9, Ba3CoTa2O9, Ba3ZnTa2O9